# Relaxed crystal structures (computed, machine-learned potential, ±0.05 eV per atom)

MgMn3P4O14
Space group P2_1/c (No. 14), 44 atoms in the conventional cell
Cell: a = 7.391 Å, b = 7.376 Å, c = 9.772 Å, β = 113.49 °
Mg ×2; neighbours 4 O at 2.11–2.13 Å
Mn ×4; neighbours 6 O at 2.09–2.37 Å
Mn ×2; neighbours 6 O at 2.10–2.35 Å
P ×4; neighbours 4 O at 1.49–1.60 Å
P ×4; neighbours 4 O at 1.51–1.60 Å
O ×4; neighbours 1 P at 1.51 Å, 1 Mg at 2.11 Å, 1 Mn at 2.35 Å
O ×4; neighbours 1 P at 1.54 Å, 2 Mn at 2.15–2.18 Å
O ×4; neighbours 1 P at 1.52 Å, 1 Mg at 2.13 Å, 1 Mn at 2.37 Å
O ×4; neighbours 2 P at 1.60 Å
O ×4; neighbours 1 P at 1.49 Å, 1 Mn at 2.09 Å
O ×4; neighbours 1 P at 1.51 Å, 2 Mn at 2.10–2.20 Å
O ×4; neighbours 1 P at 1.52 Å, 2 Mn at 2.13 Å
Volume 244.3 Å³ per formula unit, formation energy -56.36 eV per formula unit

---

W2Te15Br12O2
Space group P1 (No. 1), 31 atoms in the conventional cell
Cell: a = 7.950 Å, b = 8.188 Å, c = 15.010 Å, α = 95.49 °, β = 97.62 °, γ = 104.03 °
Te ×1; neighbours 3 Te at 2.82–2.94 Å
Te ×1; neighbours 3 Te at 2.82–2.93 Å
Te ×1; neighbours 3 Te at 2.81–2.84 Å
Te ×1; neighbours 3 Te at 2.81–2.84 Å
Te ×1; neighbours 3 Te at 2.79–2.94 Å
Te ×1; neighbours 3 Te at 2.79–2.93 Å
Te ×1; neighbours 2 Te at 2.69–2.81 Å
Te ×1; neighbours 2 Te at 2.69–2.81 Å
Te ×1; neighbours 2 Te at 2.84 Å, 2 Br at 3.08 Å
Te ×1; neighbours 2 Te at 2.82 Å, 2 Br at 3.09 Å
Te ×1; neighbours 2 Te at 2.82 Å, 2 Br at 2.96 Å
Te ×1; neighbours 2 Br at 2.82–2.83 Å, 2 Te at 2.87 Å
Te ×1; neighbours 2 Te at 2.79 Å
Te ×1; neighbours 2 Te at 2.80 Å
Te ×1; neighbours 2 Te at 2.69 Å
W ×1; neighbours 2 O at 1.73–2.24 Å, 4 Br at 2.48–2.53 Å
W ×1; neighbours 2 O at 1.73–2.26 Å, 4 Br at 2.47–2.53 Å
Br ×1; neighbours 1 W at 2.53 Å
Br ×1; neighbours 1 W at 2.53 Å
Br ×1; neighbours 1 W at 2.51 Å
Br ×1; neighbours 1 W at 2.49 Å
Br ×1; neighbours 1 W at 2.47 Å
Br ×1; neighbours 1 W at 2.48 Å
Br ×1; neighbours 1 W at 2.51 Å
Br ×1; neighbours 1 W at 2.51 Å
Br ×1; neighbours 2 Te at 3.08 Å
Br ×1; neighbours 2 Te at 3.08 Å
Br ×1; neighbours 2 Te at 2.83–2.96 Å
Br ×1; neighbours 2 Te at 2.82–2.97 Å
O ×1; neighbours 2 W at 1.73–2.26 Å
O ×1; neighbours 2 W at 1.73–2.24 Å
Volume 931.1 Å³ per formula unit, formation energy -12.57 eV per formula unit

---

TlCo2S2
Space group I4/mmm (No. 139), 10 atoms in the conventional cell
Cell: a = 3.729 Å, c = 12.803 Å
Tl ×2; neighbours 8 S at 3.29 Å
Co ×4; neighbours 4 S at 2.23 Å
S ×4; neighbours 4 Co at 2.23 Å, 4 Tl at 3.29 Å
Volume 89.0 Å³ per formula unit, formation energy -1.85 eV per formula unit

---

LiMg14HfO15
Space group Pmm2 (No. 25), 31 atoms in the conventional cell
Cell: a = 4.226 Å, b = 8.459 Å, c = 8.481 Å
Li ×1; neighbours 5 O at 2.07–2.16 Å
Hf ×1; neighbours 6 O at 2.07–2.19 Å
Mg ×1; neighbours 5 O at 2.05–2.13 Å
Mg ×1; neighbours 6 O at 2.05–2.11 Å
Mg ×2; neighbours 6 O at 1.97–2.26 Å
Mg ×2; neighbours 6 O at 2.09–2.13 Å
Mg ×1; neighbours 4 O at 2.09–2.18 Å
Mg ×1; neighbours 6 O at 2.07–2.18 Å
Mg ×1; neighbours 6 O at 2.08–2.13 Å
Mg ×1; neighbours 6 O at 2.06–2.17 Å
Mg ×2; neighbours 5 O at 2.09–2.18 Å
Mg ×2; neighbours 6 O at 2.04–2.19 Å
O ×1; neighbours 5 Mg at 2.05–2.18 Å, 1 Hf at 2.19 Å
O ×1; neighbours 5 Mg at 2.04–2.11 Å, 1 Li at 2.07 Å
O ×1; neighbours 5 Mg at 2.05–2.19 Å, 1 Hf at 2.19 Å
O ×2; neighbours 6 Mg at 2.09–2.14 Å
O ×2; neighbours 6 Mg at 2.11–2.13 Å
O ×1; neighbours 4 Mg at 1.97–2.09 Å, 2 Li at 2.12 Å
O ×1; neighbours 2 Hf at 2.11 Å, 4 Mg at 2.17–2.26 Å
O ×1; neighbours 6 Mg at 2.09–2.18 Å
O ×1; neighbours 6 Mg at 2.06–2.13 Å
O ×2; neighbours 1 Hf at 2.07 Å, 4 Mg at 2.12–2.17 Å, 1 Li at 2.16 Å
O ×2; neighbours 6 Mg at 2.08–2.13 Å
Volume 303.2 Å³ per formula unit, formation energy -89.36 eV per formula unit

---

Ho2Fe3Al
Space group R-3m (No. 166), 18 atoms in the conventional cell
Cell: a = 5.209 Å, c = 12.840 Å
Ho ×6; neighbours 9 Fe at 3.04–3.10 Å, 3 Al at 3.06 Å, 4 Ho at 3.14–3.22 Å
Al ×3; neighbours 6 Fe at 2.62 Å, 6 Ho at 3.06 Å
Fe ×9; neighbours 4 Fe at 2.60 Å, 2 Al at 2.62 Å, 6 Ho at 3.04–3.10 Å
Volume 100.6 Å³ per formula unit, formation energy -1.20 eV per formula unit

---

Ba6Ca2Ir3RuO18
Space group P3m1 (No. 156), 30 atoms in the conventional cell
Cell: a = 5.869 Å, c = 14.497 Å
Ba ×1; neighbours 12 O at 2.91–3.08 Å
Ba ×1; neighbours 12 O at 2.94–3.03 Å
Ba ×1; neighbours 12 O at 2.93–3.04 Å
Ba ×1; neighbours 12 O at 2.94–3.04 Å
Ba ×1; neighbours 12 O at 2.94–2.97 Å
Ba ×1; neighbours 12 O at 2.94 Å
Ca ×1; neighbours 6 O at 2.21–2.24 Å
Ca ×1; neighbours 6 O at 2.22 Å
Ir ×1; neighbours 6 O at 1.91–2.03 Å, 1 Ir at 2.51 Å
Ir ×1; neighbours 6 O at 1.91–2.03 Å, 1 Ir at 2.51 Å
Ir ×1; neighbours 6 O at 1.91–2.02 Å, 1 Ru at 2.56 Å
Ru ×1; neighbours 6 O at 1.88–2.04 Å, 1 Ir at 2.56 Å
O ×3; neighbours 1 Ru at 1.88 Å, 1 Ca at 2.24 Å, 4 Ba at 2.94–3.08 Å
O ×3; neighbours 1 Ir at 1.91 Å, 1 Ca at 2.21 Å, 4 Ba at 2.94–3.03 Å
O ×3; neighbours 1 Ir at 1.91 Å, 1 Ca at 2.22 Å, 4 Ba at 2.94–3.04 Å
O ×3; neighbours 1 Ir at 1.91 Å, 1 Ca at 2.23 Å, 4 Ba at 2.94–3.04 Å
O ×3; neighbours 2 Ir at 2.03 Å, 4 Ba at 2.91–2.94 Å
O ×3; neighbours 1 Ir at 2.02 Å, 1 Ru at 2.04 Å, 4 Ba at 2.93 Å
Volume 432.5 Å³ per formula unit, formation energy -66.54 eV per formula unit

---

MgV4P4O20
Space group P1 (No. 1), 29 atoms in the conventional cell
Cell: a = 5.096 Å, b = 7.290 Å, c = 10.009 Å, α = 106.93 °, β = 93.61 °, γ = 110.44 °
Mg ×1; neighbours 6 O at 2.01–2.36 Å
V ×1; neighbours 6 O at 1.61–2.41 Å
V ×1; neighbours 6 O at 1.65–2.07 Å
V ×1; neighbours 6 O at 1.58–2.38 Å
V ×1; neighbours 6 O at 1.58–2.26 Å
P ×1; neighbours 4 O at 1.52–1.55 Å
P ×1; neighbours 4 O at 1.51–1.56 Å
P ×1; neighbours 4 O at 1.50–1.55 Å
P ×1; neighbours 4 O at 1.52–1.55 Å
O ×1; neighbours 1 P at 1.52 Å, 1 V at 1.87 Å
O ×1; neighbours 1 P at 1.52 Å, 1 V at 1.93 Å
O ×1; neighbours 2 V at 1.65–2.26 Å, 1 Mg at 2.01 Å
O ×1; neighbours 1 P at 1.50 Å, 1 V at 1.91 Å
O ×1; neighbours 1 P at 1.56 Å, 1 V at 2.03 Å, 1 Mg at 2.07 Å
O ×1; neighbours 1 P at 1.53 Å, 1 V at 1.89 Å
O ×1; neighbours 1 P at 1.54 Å, 1 V at 1.85 Å
O ×1; neighbours 2 V at 1.58–2.41 Å
O ×1; neighbours 1 P at 1.53 Å, 1 V at 1.92 Å
O ×1; neighbours 1 P at 1.54 Å, 1 V at 1.92 Å
O ×1; neighbours 1 P at 1.51 Å, 1 V at 1.91 Å
O ×1; neighbours 1 P at 1.55 Å, 1 V at 2.05 Å, 1 Mg at 2.15 Å
O ×1; neighbours 2 V at 1.58–2.38 Å
O ×1; neighbours 1 P at 1.54 Å, 1 V at 1.89 Å
O ×1; neighbours 1 P at 1.53 Å, 1 V at 1.99 Å, 1 Mg at 2.36 Å
O ×1; neighbours 1 P at 1.55 Å, 1 V at 2.01 Å, 1 Mg at 2.24 Å
O ×1; neighbours 1 P at 1.55 Å, 1 V at 1.98 Å, 1 Mg at 2.04 Å
O ×1; neighbours 2 V at 1.61–2.07 Å
O ×1; neighbours 1 P at 1.55 Å, 1 V at 1.86 Å
O ×1; neighbours 1 P at 1.52 Å, 1 V at 1.92 Å
Volume 327.6 Å³ per formula unit, formation energy -72.96 eV per formula unit

---

LiMn2S3O12
Space group P2_1/c (No. 14), 72 atoms in the conventional cell
Cell: a = 8.266 Å, b = 8.635 Å, c = 14.518 Å, β = 122.57 °
Li ×4; neighbours 4 O at 1.94–1.96 Å
Mn ×4; neighbours 6 O at 1.89–2.18 Å
Mn ×4; neighbours 6 O at 2.05–2.19 Å
S ×4; neighbours 4 O at 1.44–1.49 Å
S ×4; neighbours 4 O at 1.45–1.51 Å
S ×4; neighbours 4 O at 1.46–1.48 Å
O ×4; neighbours 1 S at 1.44 Å, 1 Mn at 2.10 Å
O ×4; neighbours 1 S at 1.48 Å, 1 Mn at 1.97 Å
O ×4; neighbours 1 S at 1.48 Å, 1 Li at 1.96 Å, 1 Mn at 2.16 Å
O ×4; neighbours 1 S at 1.49 Å, 1 Mn at 1.94 Å
O ×4; neighbours 1 S at 1.47 Å, 1 Mn at 1.92 Å
O ×4; neighbours 1 S at 1.51 Å, 1 Mn at 1.89 Å
O ×4; neighbours 1 S at 1.45 Å, 1 Mn at 2.05 Å
O ×4; neighbours 1 S at 1.47 Å, 1 Li at 1.94 Å, 1 Mn at 2.18 Å
O ×4; neighbours 1 S at 1.47 Å, 1 Li at 1.96 Å, 1 Mn at 2.18 Å
O ×4; neighbours 1 S at 1.47 Å, 1 Li at 1.95 Å, 1 Mn at 2.19 Å
O ×4; neighbours 1 S at 1.46 Å, 1 Mn at 2.14 Å
O ×4; neighbours 1 S at 1.45 Å, 1 Mn at 2.18 Å
Volume 218.3 Å³ per formula unit, formation energy -33.01 eV per formula unit


# Relaxed crystal structures (±0.05 eV/atom)

YZrPd2
Space group R-3m (No. 166), 12 atoms in the conventional cell
Cell: a = 4.640 Å, c = 13.003 Å
Y ×3 at 0.3333 0.6667 0.1667
Zr ×3 at 0.6667 0.3333 0.3333
Pd ×6 at 0.0000 0.0000 0.2766
Volume 80.8 Å³ per formula unit, formation energy -0.700 eV/atom

---

CuPdO3
Space group Cm (No. 8), 10 atoms in the conventional cell
Cell: a = 9.637 Å, b = 3.900 Å, c = 3.051 Å, β = 97.17 °
Cu ×2 at 0.0383 0.0000 0.0836
Pd ×2 at 0.3529 0.0000 0.4775
O ×2 at 0.3942 0.5000 0.4627
O ×2 at 0.2213 0.0000 0.9306
O ×2 at 0.4943 0.0000 0.0456
Volume 56.9 Å³ per formula unit, formation energy -0.428 eV/atom

---

ErS
Space group Fm-3m (No. 225), 8 atoms in the conventional cell
Cell: a = 5.412 Å
Er ×4 at 0.0000 0.5000 0.0000
S ×4 at 0.5000 0.5000 0.0000
Volume 39.6 Å³ per formula unit, formation energy -2.258 eV/atom
Same arrangement of atoms: TlN, InP, EuO, SnSe

---

Na5Sc2Ta2Si3P3O24
Space group P1 (No. 1), 117 atoms in the conventional cell
Cell: a = 8.857 Å, b = 8.862 Å, c = 22.159 Å, α = 89.56 °, β = 89.70 °, γ = 60.31 °
Na: neighbours 5 to 8 O at 2.25–3.05 Å
Sc: neighbours 6 O at 1.95–2.23 Å
Ta: neighbours 6 O at 1.88–2.11 Å
Si: neighbours 4 O at 1.56–1.68 Å
P: neighbours 4 O at 1.49–1.59 Å
O: neighbours 0 to 1 P at 1.49–1.59 Å, 0 to 1 Sc at 1.95–2.23 Å, 0 to 3 Na at 2.25–3.05 Å, 0 to 1 Si at 1.56–1.68 Å, 0 to 1 Ta at 1.88–2.11 Å
Volume 503.6 Å³ per formula unit, formation energy -2.957 eV/atom

---

LiAl2V4O8
Space group P1 (No. 1), 15 atoms in the conventional cell
Cell: a = 5.707 Å, b = 5.769 Å, c = 5.799 Å, α = 60.68 °, β = 60.85 °, γ = 75.75 °
Li ×1 at 0.9608 0.1759 0.4394
Al ×1 at 0.0912 0.8572 0.0191
Al ×1 at 0.5314 0.0257 0.9788
V ×1 at 0.5287 0.0414 0.4636
V ×1 at 0.0055 0.5259 0.7349
V ×1 at 0.5102 0.4994 0.0128
V ×1 at 0.5214 0.5057 0.4677
O ×1 at 0.7812 0.3457 0.1861
O ×1 at 0.2722 0.1652 0.7910
O ×1 at 0.3183 0.1616 0.2402
O ×1 at 0.7356 0.3348 0.7166
O ×1 at 0.7208 0.8570 0.7320
O ×1 at 0.7433 0.8542 0.1881
O ×1 at 0.2617 0.7117 0.2517
O ×1 at 0.2678 0.6991 0.7780
Volume 145.4 Å³ per formula unit, formation energy -2.568 eV/atom

---

BaCrN2
Space group Cmce (No. 64), 32 atoms in the conventional cell
Cell: a = 5.818 Å, b = 11.288 Å, c = 7.774 Å
Ba ×8 at 0.0000 0.1605 0.0624
Cr ×8 at 0.0000 0.4472 0.1355
N ×8 at 0.0000 0.1081 0.4090
N ×8 at 0.7500 0.3991 0.2500
Volume 63.8 Å³ per formula unit, formation energy -0.792 eV/atom